# Relaxed crystal structures (calculated, ±3 kJ/mol per atom)

FeC7O4F2
Space group P2_1/c (No. 14), 112 atoms in the conventional cell
Cell: a = 6.533 Å, b = 26.387 Å, c = 10.541 Å, β = 124.06 °
Fe ×4 at 0.5466 0.5681 0.2652; neighbours 5 C at 1.80–2.01 Å, 1 Fe at 2.80 Å
Fe ×4 at 0.5145 0.6705 0.3201; neighbours 5 C at 1.81–2.01 Å, 1 Fe at 2.80 Å
C ×4 at 0.0648 0.5780 0.9448; neighbours 1 F at 1.35 Å, 2 C at 1.38 Å
C ×4 at 0.8711 0.6070 0.8311; neighbours 1 F at 1.34 Å, 2 C at 1.38 Å
C ×4 at 0.8584 0.6580 0.8561; neighbours 1 F at 1.34 Å, 2 C at 1.38 Å
C ×4 at 0.0393 0.6797 0.9949; neighbours 1 F at 1.35 Å, 2 C at 1.38 Å
C ×4 at 0.2302 0.6508 0.1093; neighbours 2 C at 1.38 Å, 1 Fe at 2.01 Å
C ×4 at 0.2432 0.5995 0.0836; neighbours 2 C at 1.38 Å, 1 Fe at 2.01 Å
C ×4 at 0.5212 0.5058 0.1868; neighbours 1 O at 1.14 Å, 1 Fe at 1.80 Å
C ×4 at 0.8356 0.5591 0.4513; neighbours 1 O at 1.14 Å, 1 Fe at 1.82 Å
C ×4 at 0.6936 0.5918 0.1736; neighbours 1 O at 1.14 Å, 1 Fe at 1.81 Å
C ×4 at 0.3556 0.5481 0.3317; neighbours 1 O at 1.14 Å, 1 Fe at 1.82 Å
C ×4 at 0.4261 0.7342 0.3325; neighbours 1 O at 1.14 Å, 1 Fe at 1.81 Å
C ×4 at 0.8060 0.6678 0.5076; neighbours 1 O at 1.14 Å, 1 Fe at 1.82 Å
C ×4 at 0.6671 0.6932 0.2298; neighbours 1 O at 1.14 Å, 1 Fe at 1.82 Å
C ×4 at 0.3299 0.6484 0.3883; neighbours 1 O at 1.14 Å, 1 Fe at 1.81 Å
O ×4 at 0.5099 0.4664 0.1391; neighbours 1 C at 1.14 Å
O ×4 at 0.0168 0.5541 0.5676; neighbours 1 C at 1.14 Å
O ×4 at 0.7792 0.6037 0.1094; neighbours 1 C at 1.14 Å
O ×4 at 0.2362 0.5325 0.3701; neighbours 1 C at 1.14 Å
O ×4 at 0.3731 0.7735 0.3493; neighbours 1 C at 1.14 Å
O ×4 at 0.9903 0.6653 0.6230; neighbours 1 C at 1.14 Å
O ×4 at 0.7610 0.7105 0.1761; neighbours 1 C at 1.14 Å
O ×4 at 0.2071 0.6393 0.4305; neighbours 1 C at 1.14 Å
F ×4 at 0.0700 0.5288 0.9134; neighbours 1 C at 1.35 Å
F ×4 at 0.6982 0.5865 0.6959; neighbours 1 C at 1.34 Å
F ×4 at 0.6742 0.6859 0.7441; neighbours 1 C at 1.34 Å
F ×4 at 0.0216 0.7298 0.0118; neighbours 1 C at 1.35 Å
Volume 188.2 Å³ per formula unit, formation energy -925 kJ/mol

FeC6Sb4O6F22
Space group P2_1/c (No. 14), 78 atoms in the conventional cell
Cell: a = 9.472 Å, b = 12.281 Å, c = 11.104 Å, β = 120.34 °
Fe ×2 at 0.5000 0.5000 0.0000; neighbours 6 C at 1.90 Å
Sb ×4 at 0.2597 0.8701 0.7803; neighbours 6 F at 1.84–2.02 Å
Sb ×4 at 0.9004 0.8006 0.0012; neighbours 6 F at 1.85–2.06 Å
C ×4 at 0.5323 0.0537 0.6730; neighbours 1 O at 1.12 Å, 1 Fe at 1.90 Å
C ×4 at 0.5494 0.8565 0.5744; neighbours 1 O at 1.12 Å, 1 Fe at 1.90 Å
C ×4 at 0.7266 0.0216 0.5679; neighbours 1 O at 1.12 Å, 1 Fe at 1.90 Å
O ×4 at 0.5533 0.4148 0.2753; neighbours 1 C at 1.12 Å
O ×4 at 0.8615 0.0310 0.6125; neighbours 1 C at 1.12 Å
O ×4 at 0.4170 0.2272 0.3802; neighbours 1 C at 1.12 Å
F ×4 at 0.9799 0.7671 0.3986; neighbours 1 Sb at 1.85 Å
F ×4 at 0.7319 0.8035 0.4379; neighbours 1 Sb at 1.88 Å
F ×4 at 0.4746 0.9092 0.9039; neighbours 1 Sb at 1.85 Å
F ×4 at 0.2932 0.7291 0.8552; neighbours 1 Sb at 1.88 Å
F ×4 at 0.0870 0.8856 0.0951; neighbours 1 Sb at 1.85 Å
F ×4 at 0.3144 0.8171 0.6507; neighbours 1 Sb at 1.87 Å
F ×4 at 0.2040 0.9998 0.6804; neighbours 1 Sb at 1.86 Å
F ×4 at 0.1760 0.9161 0.8898; neighbours 1 Sb at 1.84 Å
F ×4 at 0.8343 0.8483 0.1228; neighbours 1 Sb at 1.85 Å
F ×4 at 0.7760 0.8991 0.8586; neighbours 1 Sb at 1.86 Å
F ×4 at 0.0308 0.6821 0.1469; neighbours 2 Sb at 2.02–2.06 Å
Volume 557.4 Å³ per formula unit, formation energy -7128 kJ/mol

Sr2FeCO3F5
Space group P2_1/c (No. 14), 48 atoms in the conventional cell
Cell: a = 5.513 Å, b = 8.730 Å, c = 13.646 Å, β = 105.52 °
Sr ×4 at 0.3082 0.3905 0.0970; neighbours 4 F at 2.44–2.54 Å, 4 O at 2.56–2.66 Å
Sr ×4 at 0.3072 0.8609 0.0856; neighbours 7 F at 2.42–2.69 Å, 2 O at 2.59–2.73 Å
Fe ×4 at 0.8133 0.3717 0.6731; neighbours 5 F at 1.90–2.01 Å, 1 O at 1.93 Å
C ×4 at 0.8129 0.8754 0.6354; neighbours 3 O at 1.28 Å
O ×4 at 0.5824 0.8785 0.5815; neighbours 1 C at 1.29 Å, 3 Sr at 2.56–2.66 Å
O ×4 at 0.8556 0.8703 0.7329; neighbours 1 C at 1.29 Å, 1 Fe at 1.93 Å
O ×4 at 0.0090 0.3776 0.9083; neighbours 1 C at 1.28 Å, 3 Sr at 2.66–2.73 Å
F ×4 at 0.3258 0.4612 0.2715; neighbours 1 Fe at 1.90 Å, 2 Sr at 2.44–2.56 Å
F ×4 at 0.3262 0.7871 0.2633; neighbours 1 Fe at 1.90 Å, 2 Sr at 2.48–2.54 Å
F ×4 at 0.5234 0.6289 0.4312; neighbours 1 Fe at 2.01 Å, 3 Sr at 2.53–2.69 Å
F ×4 at 0.0850 0.0139 0.9162; neighbours 1 Fe at 1.93 Å, 2 Sr at 2.42–2.67 Å
F ×4 at 0.8931 0.2181 0.5833; neighbours 1 Fe at 1.94 Å, 2 Sr at 2.44–2.59 Å
Volume 158.2 Å³ per formula unit, formation energy -3498 kJ/mol